## Crystal structures (computed, machine-learned potential, ±0.05 eV/atom)

### MgCu3NbS4
Space group Cm (No. 8), 18 atoms in the conventional cell
Cell: a = 8.190 Å, b = 8.177 Å, c = 5.348 Å, β = 91.61 °
Mg ×2 at 0.4963 0.0000 0.9403; neighbours 4 S at 2.43–2.45 Å
Nb ×2 at 0.0100 0.0000 0.0458; neighbours 4 S at 2.38–2.45 Å, 1 Cu at 2.59 Å
Cu ×4 at 0.2566 0.2484 0.0040; neighbours 4 S at 2.37–2.43 Å
Cu ×2 at 0.9644 0.0000 0.5231; neighbours 3 S at 2.27–2.43 Å, 1 Nb at 2.59 Å
S ×2 at 0.7370 0.0000 0.2210; neighbours 3 Cu at 2.37–2.43 Å, 1 Mg at 2.44 Å, 1 Nb at 2.45 Å
S ×2 at 0.2751 0.0000 0.2390; neighbours 1 Nb at 2.38 Å, 2 Cu at 2.39 Å, 1 Mg at 2.45 Å
S ×4 at 0.5020 0.7275 0.7613; neighbours 3 Cu at 2.27–2.43 Å, 1 Nb at 2.40 Å, 1 Mg at 2.43 Å
Volume 179.0 Å³ per formula unit, formation energy -0.540 eV/atom

---

### Lu2Sn2O7
Space group Fd-3m (No. 227), 88 atoms in the conventional cell, origin choice 2
Cell: a = 10.249 Å
Lu ×16 at 0.2500 0.2500 0.5000; neighbours 8 O at 2.22–2.45 Å
Sn ×16 at 0.7500 0.2500 0.5000; neighbours 6 O at 2.03 Å
O ×8 at 0.1250 0.1250 0.6250; neighbours 4 Lu at 2.22 Å
O ×48 at 0.6250 0.9102 0.6250; neighbours 2 Sn at 2.03 Å, 2 Lu at 2.45 Å
Volume 134.6 Å³ per formula unit, formation energy -2.936 eV/atom
Same arrangement of atoms: Sc2Ge2O7, Tb2Mo2O7, Tl2Pb2O7, Dy2V2O7

---

### PbFeP2O7
Space group P2_1/c (No. 14), 44 atoms in the conventional cell
Cell: a = 5.362 Å, b = 8.280 Å, c = 13.749 Å, β = 112.17 °
Fe ×4 at 0.5710 0.8526 0.8935; neighbours 5 O at 2.00–2.16 Å
P ×4 at 0.5877 0.0381 0.3378; neighbours 4 O at 1.51–1.60 Å
P ×4 at 0.1994 0.8000 0.0169; neighbours 4 O at 1.52–1.60 Å
Pb ×4 at 0.0671 0.1767 0.7794; neighbours 8 O at 2.40–2.91 Å
O ×4 at 0.2868 0.0652 0.3002; neighbours 1 P at 1.51 Å, 2 Pb at 2.40–2.69 Å
O ×4 at 0.5788 0.0983 0.9036; neighbours 1 P at 1.53 Å, 1 Fe at 2.04 Å, 1 Pb at 2.71 Å
O ×4 at 0.2902 0.6207 0.2331; neighbours 1 P at 1.53 Å, 1 Fe at 2.16 Å, 2 Pb at 2.50–2.91 Å
O ×4 at 0.3351 0.3616 0.1510; neighbours 1 P at 1.51 Å, 1 Fe at 2.00 Å, 1 Pb at 2.68 Å
O ×4 at 0.2768 0.6148 0.0477; neighbours 2 P at 1.60 Å
O ×4 at 0.0715 0.1697 0.9752; neighbours 1 P at 1.52 Å, 1 Fe at 2.09 Å, 1 Pb at 2.68 Å
O ×4 at 0.1992 0.6850 0.4068; neighbours 1 P at 1.52 Å, 1 Fe at 2.09 Å, 1 Pb at 2.67 Å
Volume 141.3 Å³ per formula unit, formation energy -2.211 eV/atom

---

### Mg14HfVO16
Space group Pmmm (No. 47), 32 atoms in the conventional cell
Cell: a = 4.241 Å, b = 8.487 Å, c = 8.490 Å
Hf ×1 at 0.5000 0.5000 0.5000; neighbours 6 O at 2.12–2.23 Å
Mg ×1 at 0.5000 0.0000 0.0000; neighbours 6 O at 2.07–2.12 Å
Mg ×1 at 0.5000 0.0000 0.5000; neighbours 6 O at 2.01–2.13 Å
Mg ×2 at 0.0000 0.5000 0.2438; neighbours 6 O at 2.07–2.18 Å
Mg ×2 at 0.0000 0.0000 0.2490; neighbours 6 O at 2.11–2.13 Å
Mg ×2 at 0.0000 0.7515 0.0000; neighbours 6 O at 2.11–2.13 Å
Mg ×2 at 0.0000 0.7562 0.5000; neighbours 6 O at 2.07–2.17 Å
Mg ×4 at 0.5000 0.7541 0.2467; neighbours 6 O at 2.09–2.16 Å
V ×1 at 0.5000 0.5000 0.0000; neighbours 6 O at 2.07–2.17 Å
O ×2 at 0.5000 0.7562 0.0000; neighbours 5 Mg at 2.07–2.12 Å, 1 V at 2.17 Å
O ×2 at 0.5000 0.7628 0.5000; neighbours 5 Mg at 2.01–2.15 Å, 1 Hf at 2.23 Å
O ×4 at 0.0000 0.7497 0.2496; neighbours 6 Mg at 2.12 Å
O ×1 at 0.0000 0.5000 0.0000; neighbours 4 Mg at 2.07–2.13 Å, 2 V at 2.12 Å
O ×1 at 0.0000 0.5000 0.5000; neighbours 2 Hf at 2.12 Å, 4 Mg at 2.17 Å
O ×1 at 0.0000 0.0000 0.0000; neighbours 6 Mg at 2.11 Å
O ×1 at 0.0000 0.0000 0.5000; neighbours 6 Mg at 2.07–2.13 Å
O ×2 at 0.5000 0.5000 0.2438; neighbours 1 V at 2.07 Å, 4 Mg at 2.12–2.16 Å, 1 Hf at 2.18 Å
O ×2 at 0.5000 0.0000 0.2486; neighbours 6 Mg at 2.09–2.13 Å
Volume 305.5 Å³ per formula unit, formation energy -2.900 eV/atom

---

### Sm6Mn23
Space group Fm-3m (No. 225), 116 atoms in the conventional cell
Cell: a = 12.489 Å
Sm ×24 at 0.0000 0.0000 0.2036; neighbours 13 Mn at 3.06–3.70 Å, 4 Sm at 3.60 Å
Mn ×4 at 0.0000 0.0000 0.5000; neighbours 8 Mn at 2.60 Å, 6 Sm at 3.70 Å
Mn ×24 at 0.7500 0.2500 0.0000; neighbours 8 Mn at 2.56–2.74 Å, 4 Sm at 3.18 Å
Mn ×32 at 0.6200 0.6200 0.3800; neighbours 10 Mn at 2.60–3.00 Å, 3 Sm at 3.06 Å
Mn ×32 at 0.8236 0.8236 0.1764; neighbours 9 Mn at 2.56–2.73 Å, 3 Sm at 3.13 Å
Volume 486.9 Å³ per formula unit, formation energy -0.002 eV/atom
Same arrangement of atoms: Er6Mn23, Ho6Fe23, Sm6Fe23, Zr6Co23

---

### KFeBr4
Space group Pnna (No. 52), 24 atoms in the conventional cell
Cell: a = 7.595 Å, b = 10.134 Å, c = 10.087 Å
K ×4 at 0.8259 0.2500 0.7500; neighbours 8 Br at 3.34–3.36 Å
Fe ×4 at 0.7500 0.0000 0.1822; neighbours 4 Br at 2.34 Å
Br ×8 at 0.6703 0.1816 0.0520; neighbours 1 Fe at 2.34 Å, 2 K at 3.34–3.36 Å
Br ×8 at 0.4942 0.0449 0.6824; neighbours 1 Fe at 2.35 Å, 2 K at 3.34–3.36 Å
Volume 194.1 Å³ per formula unit, formation energy -1.148 eV/atom